Crystal structures (calculated, ±5 kJ/mol per atom)

### Mg6MnZn
Space group Amm2 (No. 38), 16 atoms in the conventional cell
Cell: a = 4.915 Å, b = 6.184 Å, c = 10.697 Å
Mg ×4 at 0.0000 0.2565 0.0858; neighbours 2 Mn at 3.01–3.17 Å, 8 Mg at 3.01–3.17 Å, 2 Zn at 3.03 Å
Mg ×2 at 0.0000 0.5000 0.8336; neighbours 10 Mg at 3.04–3.09 Å, 2 Mn at 3.09 Å
Mg ×4 at 0.5000 0.2442 0.9125; neighbours 2 Zn at 2.97–3.21 Å, 2 Mn at 3.02 Å, 8 Mg at 3.02–3.16 Å
Mg ×2 at 0.5000 0.5000 0.6664; neighbours 10 Mg at 3.04–3.11 Å, 2 Zn at 3.09 Å
Mn ×2 at 0.0000 0.5000 0.3295; neighbours 2 Zn at 2.97 Å, 10 Mg at 3.01–3.17 Å
Zn ×2 at 0.5000 0.5000 0.1739; neighbours 10 Mg at 2.97–3.21 Å, 2 Mn at 2.97 Å
Volume 162.6 Å³ per formula unit, formation energy 41 kJ/mol

### Mg6ZrMn
Space group Amm2 (No. 38), 16 atoms in the conventional cell
Cell: a = 4.989 Å, b = 6.190 Å, c = 11.167 Å
Mg ×4 at 0.5000 0.2500 0.4219; neighbours 8 Mg at 3.08–3.15 Å, 2 Mn at 3.09–3.29 Å, 2 Zr at 3.16–3.22 Å
Mg ×4 at 0.0000 0.7473 0.0842; neighbours 8 Mg at 3.05–3.33 Å, 2 Mn at 3.07 Å, 2 Zr at 3.10 Å
Mg ×2 at 0.0000 0.0000 0.3192; neighbours 2 Mn at 3.05 Å, 10 Mg at 3.05–3.33 Å
Mg ×2 at 0.0000 0.5000 0.3317; neighbours 2 Zr at 3.05 Å, 10 Mg at 3.10–3.23 Å
Zr ×2 at 0.5000 0.5000 0.1747; neighbours 10 Mg at 3.05–3.22 Å, 2 Mn at 3.10 Å
Mn ×2 at 0.5000 0.0000 0.1617; neighbours 10 Mg at 3.05–3.29 Å, 2 Zr at 3.10 Å
Volume 172.4 Å³ per formula unit, formation energy 84 kJ/mol

### Mg6ZrMn
Space group Amm2 (No. 38), 16 atoms in the conventional cell
Cell: a = 4.955 Å, b = 6.225 Å, c = 11.133 Å
Mg ×4 at 0.5000 0.7431 0.0798; neighbours 8 Mg at 3.03–3.20 Å, 2 Mn at 3.10–3.28 Å, 2 Zr at 3.11 Å
Mg ×2 at 0.5000 0.0000 0.3269; neighbours 10 Mg at 3.06–3.20 Å, 2 Mn at 3.11 Å
Mg ×4 at 0.0000 0.2555 0.4222; neighbours 8 Mg at 3.04–3.27 Å, 2 Zr at 3.09–3.29 Å, 2 Mn at 3.11 Å
Mg ×2 at 0.0000 0.0000 0.1655; neighbours 10 Mg at 3.06–3.27 Å, 2 Zr at 3.12 Å
Zr ×2 at 0.0000 0.5000 0.1808; neighbours 2 Mn at 2.94 Å, 10 Mg at 3.09–3.29 Å
Mn ×2 at 0.5000 0.5000 0.3225; neighbours 2 Zr at 2.94 Å, 10 Mg at 3.10–3.28 Å
Volume 171.7 Å³ per formula unit, formation energy 74 kJ/mol